HfI4 polymorphs (computed, ±3 kJ/mol)

A) Pa-3, 227.1 Å³ per formula unit, relative energy 43.4 kJ/mol; a = 12.202 Å
   Hf (0.373, 0.627, 0.127): 4 I at 2.65 Å
   I (0.753, 0.497, 0.999): 1 Hf at 2.65 Å
   I (0.247, 0.753, 0.253): 1 Hf at 2.65 Å

B) C2/c, 196.9 Å³ per formula unit, relative energy 0.0 kJ/mol; a = 11.733 Å, b = 11.744 Å, c = 12.779 Å, β = 116.6 °
   Hf (0.578, 0.360, 0.125): 6 I at 2.68–3.00 Å
   I (0.564, 0.384, 0.622): 2 Hf at 2.85–3.00 Å
   I (0.825, 0.117, 0.628): 2 Hf at 2.85–3.00 Å
   I (0.312, 0.125, 0.636): 1 Hf at 2.68 Å
   I (0.447, 0.867, 0.885): 1 Hf at 2.68 Å


HfMnIr2 polymorphs

A) Fm-3m, 62.8 Å³ per formula unit, relative energy 7.5 kJ/mol
   Hf: 8 Ir at 2.73 Å, 6 Mn at 3.16 Å
   Mn: 8 Ir at 2.73 Å, 6 Hf at 3.16 Å
   Ir: 4 Hf at 2.73 Å, 4 Mn at 2.73 Å, 6 Ir at 3.16 Å

B) P4/mmm, 61.8 Å³ per formula unit, relative energy 0.0 kJ/mol
   Hf: 8 Ir at 2.74 Å, 4 Mn at 2.96 Å, 6 Hf at 3.52–4.19 Å
   Mn: 8 Ir at 2.74 Å, 4 Hf at 2.96 Å, 2 Mn at 3.52 Å
   Ir: 4 Hf at 2.74 Å, 4 Mn at 2.74 Å, 6 Ir at 2.96–3.52 Å


HfMo2 polymorphs (±0.5 kcal/mol)

A) Fd-3m, 53.4 Å³ per formula unit, energy above the lowest 0.0 kcal/mol; a = 7.532 Å; origin choice 2
   Hf (0.375, 0.375, 0.375): 12 Mo at 3.12 Å, 4 Hf at 3.26 Å
   Mo (0.500, 0.000, 0.500): 6 Mo at 2.66 Å, 6 Hf at 3.12 Å

B) Fmmm, 51.5 Å³ per formula unit, energy above the lowest 15.6 kcal/mol; a = 3.216 Å, b = 4.745 Å, c = 13.501 Å
   Hf (0.500, 0.500, 0.000): 8 Mo at 2.84–3.34 Å, 6 Hf at 2.87–3.22 Å
   Mo (0.000, 0.000, 0.326): 10 Mo at 2.61–3.22 Å, 4 Hf at 2.84–3.34 Å

C) P6_3/mmc, 53.4 Å³ per formula unit, energy above the lowest 0.7 kcal/mol; a = 5.336 Å, c = 17.326 Å
   Hf (0.000, 0.000, 0.905): 12 Mo at 3.09–3.13 Å, 4 Hf at 3.26–3.28 Å
   Hf (0.667, 0.333, 0.156): 12 Mo at 3.12 Å, 4 Hf at 3.24–3.26 Å
   Mo (0.667, 0.333, 0.876): 6 Mo at 2.64–2.69 Å, 6 Hf at 3.12 Å
   Mo (0.500, 0.000, 0.000): 6 Mo at 2.64–2.67 Å, 6 Hf at 3.12 Å
   Mo (0.837, 0.673, 0.750): 6 Mo at 2.62–2.72 Å, 6 Hf at 3.09–3.12 Å


HfMo2O8 polymorphs (±1.7 kcal/mol)

a) P3, 157.0 Å³ per formula unit, energy above the lowest 20.8 kcal/mol; a = 10.209 Å, c = 10.437 Å
   Hf: 6 O at 2.00–2.19 Å
   Mo: 4 to 6 O at 1.69–2.29 Å
   O: 1 to 2 Mo at 1.69–2.29 Å, 0 to 1 Hf at 2.00–2.19 Å
b) P-31c, 171.6 Å³ per formula unit, energy above the lowest 8.2 kcal/mol; a = 10.111 Å, c = 11.630 Å
   Hf: 6 O at 2.06 Å
   Mo: 4 O at 1.70–1.79 Å
   O: 1 Mo at 1.70–1.79 Å, 0 to 1 Hf at 2.06 Å
c) P-1, 177.9 Å³ per formula unit, energy above the lowest 20.5 kcal/mol; a = 9.471 Å, b = 10.753 Å, c = 11.938 Å, α = 85.1 °, β = 70.0 °, γ = 69.2 °
   Hf: 5 to 7 O at 1.90–2.16 Å
   Mo: 4 to 6 O at 1.72–2.31 Å
   O: 1 to 2 Mo at 1.72–2.31 Å, 0 to 1 Hf at 1.90–2.16 Å
d) C2/c, 140.8 Å³ per formula unit, energy above the lowest 0.0 kcal/mol; a = 11.390 Å, b = 7.885 Å, c = 7.413 Å, β = 122.2 °
   Hf: 8 O at 2.11–2.28 Å
   Mo: 5 O at 1.68–2.04 Å
   O: 1 to 2 Mo at 1.68–2.04 Å, 0 to 2 Hf at 2.11–2.28 Å